Crystal structures (calculated, ±0.03 eV per atom)

### Ni2AlO4
Space group I4_1/a (No. 88), 28 atoms in the conventional cell, origin choice 2
Cell: a = 5.061 Å, c = 9.556 Å
Al ×4 at 0.0000 0.7500 0.3750; neighbours 4 O at 1.88 Å
Ni ×8 at 0.7500 0.7500 0.7500; neighbours 4 O at 1.83–1.86 Å
O ×16 at 0.1864 0.4342 0.8360; neighbours 2 Ni at 1.83–1.86 Å, 1 Al at 1.88 Å
Volume 61.2 Å³ per formula unit, formation energy -12.02 eV per formula unit

---

### NiAlO3
Space group Cm (No. 8), 10 atoms in the conventional cell
Cell: a = 8.895 Å, b = 3.895 Å, c = 2.971 Å, β = 90.09 °
Al ×2 at 0.3773 0.5000 0.1041; neighbours 5 O at 1.74–1.96 Å
Ni ×2 at 0.5483 0.0000 0.5898; neighbours 6 O at 1.87–2.03 Å
O ×2 at 0.4873 0.5000 0.6046; neighbours 2 Al at 1.78 Å, 2 Ni at 2.02 Å
O ×2 at 0.6816 0.0000 0.0786; neighbours 1 Al at 1.74 Å, 2 Ni at 1.87–1.93 Å
O ×2 at 0.4056 0.0000 0.1229; neighbours 2 Ni at 1.88–2.03 Å, 2 Al at 1.96 Å
Volume 51.5 Å³ per formula unit, formation energy -10.41 eV per formula unit

---

### Ni13Al4Si2Sb2O28
Space group C2/m (No. 12), 98 atoms in the conventional cell
Cell: a = 5.359 Å, b = 22.326 Å, c = 8.640 Å, β = 100.66 °
Al ×8 at 0.7225 0.7853 0.1717; neighbours 4 O at 1.74–1.80 Å
Si ×4 at 0.2646 0.5000 0.8110; neighbours 4 O at 1.59–1.64 Å
Ni ×8 at 0.7156 0.6437 0.1407; neighbours 5 O at 2.00–2.06 Å
Ni ×8 at 0.2784 0.9309 0.8547; neighbours 5 O at 1.91–2.22 Å
Ni ×4 at 0.5000 0.7871 0.5000; neighbours 6 O at 2.07–2.17 Å
Ni ×2 at 0.0000 0.0000 0.5000; neighbours 6 O at 2.12–2.14 Å
Ni ×4 at 0.5000 0.9278 0.5000; neighbours 6 O at 2.07–2.14 Å
Sb ×4 at 0.0000 0.8597 0.5000; neighbours 6 O at 1.98–2.03 Å
O ×8 at 0.1653 0.8512 0.8990; neighbours 1 Al at 1.74 Å, 3 Ni at 1.94–2.06 Å
O ×8 at 0.6072 0.7775 0.8659; neighbours 2 Al at 1.74 Å, 1 Ni at 2.00 Å
O ×4 at 0.5671 0.5000 0.8547; neighbours 1 Si at 1.59 Å, 2 Ni at 1.91 Å
O ×4 at 0.6887 0.0000 0.6198; neighbours 1 Si at 1.63 Å, 3 Ni at 2.07–2.12 Å
O ×8 at 0.6956 0.7096 0.6169; neighbours 1 Al at 1.80 Å, 1 Sb at 2.03 Å, 2 Ni at 2.07–2.17 Å
O ×8 at 0.8013 0.9252 0.3808; neighbours 1 Sb at 1.98 Å, 3 Ni at 2.00–2.14 Å
O ×8 at 0.6551 0.9399 0.8855; neighbours 1 Si at 1.64 Å, 3 Ni at 2.00–2.22 Å
O ×8 at 0.7205 0.8565 0.6218; neighbours 1 Sb at 1.98 Å, 3 Ni at 2.02–2.14 Å
Volume 508.0 Å³ per formula unit, formation energy -97.39 eV per formula unit


NiJ3AlS7 (P6_3), J = La, Pr, Nd and Sm

| compound | a (Å) | c (Å) | volume per formula unit (Å³) | formation energy (eV per formula unit) |
| --- | --- | --- | --- | --- |
| NiLa3AlS7 | 10.106 | 5.989 | 264.9 | -23.36 |
| NiPr3AlS7 | 9.855 | 6.042 | 254.1 | -22.75 |
| NiNd3AlS7 | 9.766 | 6.090 | 251.5 | -22.71 |
| NiSm3AlS7 | 9.694 | 6.075 | 247.2 | -22.44 |


NiAl2O4 polymorphs (±1.1 kcal/mol)

a) Imma, 64.3 Å³ per formula unit, relative energy 0.0 kcal/mol; a = 5.605 Å, b = 5.711 Å, c = 8.031 Å
   Al: 4 to 6 O at 1.77–1.94 Å
   Ni: 6 O at 2.01–2.04 Å
   O: 2 to 3 Al at 1.77–1.94 Å, 1 to 2 Ni at 2.01–2.04 Å
b) P1, 64.5 Å³ per formula unit, relative energy 2.0 kcal/mol; a = 5.625 Å, b = 5.668 Å, c = 32.724 Å, α = 85.2 °, β = 85.4 °, γ = 60.4 °
   Al: 4 to 6 O at 1.76–2.04 Å
   Ni: 4 to 6 O at 1.88–2.09 Å
   O: 1 to 4 Al at 1.76–2.04 Å, 0 to 3 Ni at 1.88–2.09 Å
c) Cm, 64.6 Å³ per formula unit, relative energy 2.4 kcal/mol; a = 9.864 Å, b = 5.686 Å, c = 18.735 Å, β = 100.2 °
   Al: 4 to 6 O at 1.76–2.00 Å
   Ni: 4 to 6 O at 1.91–2.07 Å
   O: 2 to 4 Al at 1.76–2.00 Å, 0 to 2 Ni at 1.91–2.07 Å


VNi2Al polymorphs (±7 meV/atom)

A) Fm-3m, 48.4 Å³ per formula unit, energy above the lowest 0 meV/atom
   Al: 8 Ni at 2.50 Å, 6 V at 2.89 Å
   V: 8 Ni at 2.50 Å, 6 Al at 2.89 Å
   Ni: 4 V at 2.50 Å, 4 Al at 2.50 Å, 6 Ni at 2.89 Å

B) P4/mmm, 47.8 Å³ per formula unit, energy above the lowest 14 meV/atom
   Al: 8 Ni at 2.46 Å, 4 Al at 2.68 Å, 2 V at 3.33 Å
   V: 8 Ni at 2.58 Å, 8 V at 2.68–3.79 Å, 2 Al at 3.33 Å
   Ni: 4 Al at 2.46 Å, 4 V at 2.58 Å, 4 Ni at 2.68 Å